# Crystal structure (calculated, ±3 kJ/mol per atom)

MoO2
Space group P6_3/mmc (No. 194), 6 atoms in the conventional cell
Cell: a = 2.909 Å, c = 10.184 Å
Mo ×2 at 0.0000 0.0000 0.0000
O ×4 at 0.6667 0.3333 0.8879
Volume 37.3 Å³ per formula unit, formation energy -464 kJ/mol
Same arrangement of atoms: MnO2, FeO2, NiO2